# Crystal structures (computed, machine-learned potential, ±0.07 eV per atom)

UPt
Space group Cmcm (No. 63), 8 atoms in the conventional cell
Cell: a = 3.825 Å, b = 10.735 Å, c = 4.303 Å
U ×4 at 0.0000 0.8621 0.7500
Pt ×4 at 0.5000 0.0920 0.7500
Volume 44.2 Å³ per formula unit, formation energy -1.37 eV per formula unit

---

Sr12Sn4N3
Space group P4/mmm (No. 123), 19 atoms in the conventional cell
Cell: a = 5.202 Å, c = 21.039 Å
Sr ×2 at 0.5000 0.5000 0.8640
Sr ×2 at 0.5000 0.5000 0.3775
Sr ×2 at 0.5000 0.0000 0.0000
Sr ×4 at 0.5000 0.0000 0.2544
Sr ×2 at 0.5000 0.0000 0.5000
Sn ×2 at 0.0000 0.0000 0.8833
Sn ×2 at 0.0000 0.0000 0.3756
N ×2 at 0.5000 0.5000 0.2500
N ×1 at 0.5000 0.5000 0.5000
Volume 569.3 Å³ per formula unit, formation energy -13.21 eV per formula unit

---

AcPr3
Space group I4/mmm (No. 139), 8 atoms in the conventional cell
Cell: a = 5.237 Å, c = 10.445 Å
Ac ×2 at 0.0000 0.0000 0.0000
Pr ×4 at 0.5000 0.0000 0.7500
Pr ×2 at 0.5000 0.5000 0.0000
Volume 143.2 Å³ per formula unit, formation energy 0.12 eV per formula unit

---

PrTa7O19
Space group P-6c2 (No. 188), 54 atoms in the conventional cell
Cell: a = 6.200 Å, c = 19.939 Å
Pr ×2 at 0.0000 0.0000 0.0000
Ta ×12 at 0.6949 0.0289 0.1561
Ta ×2 at 0.6667 0.3333 0.0000
O ×6 at 0.7549 0.0411 0.2500
O ×12 at 0.0839 0.4170 0.1537
O ×4 at 0.6667 0.3333 0.1686
O ×4 at 0.0000 0.0000 0.1308
O ×12 at 0.7103 0.0955 0.0568
Volume 331.9 Å³ per formula unit, formation energy -86.12 eV per formula unit

---

MgPr2Se4
Space group Pnma (No. 62), 28 atoms in the conventional cell
Cell: a = 13.444 Å, b = 4.095 Å, c = 14.261 Å
Pr ×4 at 0.1208 0.7500 0.0740
Pr ×4 at 0.1343 0.7500 0.7046
Mg ×4 at 0.1080 0.2500 0.4598
Se ×4 at 0.0019 0.2500 0.6155
Se ×4 at 0.0264 0.7500 0.8843
Se ×4 at 0.2273 0.7500 0.2490
Se ×4 at 0.2673 0.2500 0.0125
Volume 196.3 Å³ per formula unit, formation energy -13.20 eV per formula unit

---

CoMnFeP3O12
Space group Pm (No. 6), 72 atoms in the conventional cell
Cell: a = 9.639 Å, b = 5.797 Å, c = 14.280 Å, β = 90.61 °
Mn ×1 at 0.2191 0.0000 0.8577
Mn ×1 at 0.2213 0.0000 0.5240
Mn ×1 at 0.2171 0.0000 0.1923
Mn ×1 at 0.2817 0.5000 0.3581
Fe ×1 at 0.2767 0.5000 0.6871
Fe ×1 at 0.2738 0.5000 0.0208
Fe ×1 at 0.7270 0.0000 0.9816
Fe ×1 at 0.7300 0.0000 0.6483
Co ×1 at 0.7308 0.0000 0.3174
Co ×1 at 0.7692 0.5000 0.1521
Co ×1 at 0.7710 0.5000 0.8177
Co ×1 at 0.7720 0.5000 0.4825
P ×1 at 0.0902 0.5000 0.2027
P ×1 at 0.0939 0.5000 0.5338
P ×1 at 0.0904 0.5000 0.8680
P ×1 at 0.4065 0.0000 0.7031
P ×1 at 0.4041 0.0000 0.0366
P ×1 at 0.4081 0.0000 0.3688
P ×1 at 0.5929 0.5000 0.9640
P ×1 at 0.5955 0.5000 0.6302
P ×1 at 0.5927 0.5000 0.2967
P ×1 at 0.9102 0.0000 0.4628
P ×1 at 0.9052 0.0000 0.1306
P ×1 at 0.9089 0.0000 0.7968
O ×1 at 0.0661 0.0000 0.4447
O ×1 at 0.0646 0.0000 0.7785
O ×1 at 0.0610 0.0000 0.1145
O ×1 at 0.1217 0.5000 0.4297
O ×1 at 0.1149 0.5000 0.0987
O ×1 at 0.1164 0.5000 0.7644
O ×2 at 0.1622 0.2940 0.2529
O ×2 at 0.1632 0.2957 0.9192
O ×2 at 0.1664 0.2960 0.5852
O ×2 at 0.3341 0.7926 0.7510
O ×2 at 0.3320 0.2073 0.0845
O ×2 at 0.3379 0.7941 0.4189
O ×1 at 0.3787 0.0000 0.2640
O ×1 at 0.3776 0.0000 0.9307
O ×1 at 0.3798 0.0000 0.5974
O ×1 at 0.4388 0.5000 0.9453
O ×1 at 0.4413 0.5000 0.6118
O ×1 at 0.4362 0.5000 0.2809
O ×1 at 0.5613 0.0000 0.7195
O ×1 at 0.5591 0.0000 0.0527
O ×1 at 0.5643 0.0000 0.3844
O ×1 at 0.6217 0.5000 0.4020
O ×1 at 0.6208 0.5000 0.0688
O ×1 at 0.6229 0.5000 0.7353
O ×2 at 0.6667 0.2939 0.9149
O ×2 at 0.6692 0.2938 0.5814
O ×2 at 0.6625 0.2938 0.2468
O ×2 at 0.8378 0.7940 0.4122
O ×2 at 0.8368 0.7947 0.7458
O ×2 at 0.8341 0.7947 0.0799
O ×1 at 0.8783 0.0000 0.2352
O ×1 at 0.8843 0.0000 0.9008
O ×1 at 0.8862 0.0000 0.5669
O ×1 at 0.9342 0.5000 0.2202
O ×1 at 0.9389 0.5000 0.5497
O ×1 at 0.9352 0.5000 0.8862
Volume 199.5 Å³ per formula unit, formation energy -38.76 eV per formula unit

---

Mg16MoAl12
Space group R3m (No. 160), 87 atoms in the conventional cell
Cell: a = 14.458 Å, c = 9.329 Å
Mg ×9 at 0.7360 0.8680 0.5490
Mg ×9 at 0.1870 0.0935 0.5103
Mg ×3 at 0.0000 0.0000 0.0078
Mg ×9 at 0.5711 0.7856 0.7783
Mg ×18 at 0.3594 0.3186 0.6372
Al ×9 at 0.4109 0.2055 0.3942
Al ×9 at 0.8734 0.9367 0.2884
Al ×18 at 0.1823 0.1818 0.8157
Mo ×3 at 0.0000 0.0000 0.7158
Volume 562.9 Å³ per formula unit, formation energy 0.13 eV per formula unit

---

SmFeB4
Space group Pbam (No. 55), 24 atoms in the conventional cell
Cell: a = 5.936 Å, b = 11.488 Å, c = 3.429 Å
Sm ×4 at 0.8743 0.6505 0.5000
Fe ×4 at 0.8688 0.9130 0.5000
B ×4 at 0.5243 0.6891 0.0000
B ×4 at 0.6110 0.5455 0.0000
B ×4 at 0.7795 0.3171 0.0000
B ×4 at 0.8591 0.4677 0.0000
Volume 58.4 Å³ per formula unit, formation energy -3.41 eV per formula unit